## Relaxed crystal structure (calculated, from a machine-learned potential, ±0.7 kcal/mol per atom)

MgNiP2O7
Space group P-1 (No. 2), 22 atoms in the conventional cell
Cell: a = 5.416 Å, b = 6.326 Å, c = 7.254 Å, α = 82.33 °, β = 87.17 °, γ = 71.76 °
Mg ×2 at 0.3288 0.6564 0.6529
Ni ×2 at 0.2584 0.1632 0.2001
P ×2 at 0.1880 0.6865 0.0933
P ×2 at 0.2342 0.1960 0.6132
O ×2 at 0.1019 0.6903 0.8958
O ×2 at 0.3004 0.8695 0.1152
O ×2 at 0.3570 0.4526 0.1702
O ×2 at 0.6027 0.6489 0.4311
O ×2 at 0.0533 0.2134 0.4533
O ×2 at 0.0760 0.2786 0.7913
O ×2 at 0.6081 0.0461 0.3267
Volume 117.0 Å³ per formula unit, formation energy -640 kcal/mol

## Relaxed crystal structures (±3 kJ/mol per atom)

MgNiSbP2O9
Space group Pnma (No. 62), 56 atoms in the conventional cell
Cell: a = 14.502 Å, b = 6.387 Å, c = 6.881 Å
Mg ×4 at 0.8066 0.2500 0.9324; neighbours 6 O at 2.05–2.58 Å
Ni ×4 at 0.0000 0.0000 0.0000; neighbours 6 O at 2.06–2.10 Å
Sb ×4 at 0.8816 0.2500 0.3785; neighbours 6 O at 1.93–2.22 Å, 1 P at 2.81 Å
P ×4 at 0.9169 0.7500 0.3729; neighbours 4 O at 1.52–1.54 Å
P ×4 at 0.6879 0.2500 0.3871; neighbours 4 O at 1.53–1.57 Å, 1 Sb at 2.81 Å
O ×8 at 0.3679 0.5469 0.6172; neighbours 1 P at 1.53 Å, 1 Ni at 2.10 Å, 1 Mg at 2.12 Å
O ×4 at 0.4773 0.7500 0.3078; neighbours 1 P at 1.52 Å, 2 Ni at 2.10 Å
O ×4 at 0.9300 0.2500 0.1168; neighbours 1 Sb at 1.93 Å, 2 Ni at 2.06 Å, 1 Mg at 2.19 Å
O ×4 at 0.7568 0.2500 0.2118; neighbours 1 P at 1.57 Å, 1 Mg at 2.05 Å, 1 Sb at 2.14 Å
O ×8 at 0.3489 0.9350 0.1258; neighbours 1 P at 1.54 Å, 1 Sb at 2.07 Å, 1 Mg at 2.58 Å
O ×4 at 0.2557 0.2500 0.9379; neighbours 1 P at 1.56 Å, 1 Sb at 2.22 Å
O ×4 at 0.5265 0.2500 0.0587; neighbours 1 P at 1.52 Å, 1 Sb at 2.15 Å
Volume 159.3 Å³ per formula unit, formation energy -2909 kJ/mol

MgNiTiP3O12
Space group Cc (No. 9), 72 atoms in the conventional cell
Cell: a = 14.265 Å, b = 8.403 Å, c = 8.422 Å, β = 124.55 °
Mg ×4 at 0.2516 0.7480 0.9961; neighbours 6 O at 2.03–2.16 Å
Ti ×4 at 0.6071 0.2521 0.1434; neighbours 6 O at 1.83–2.05 Å
Ni ×4 at 0.3920 0.2465 0.3595; neighbours 6 O at 1.84–2.09 Å
P ×4 at 0.3538 0.8997 0.4533; neighbours 4 O at 1.49–1.55 Å
P ×4 at 0.4952 0.4599 0.7531; neighbours 4 O at 1.50–1.55 Å
P ×4 at 0.1475 0.3937 0.0442; neighbours 4 O at 1.50–1.54 Å
O ×4 at 0.5363 0.1535 0.5124; neighbours 1 P at 1.50 Å, 1 Ni at 1.87 Å
O ×4 at 0.3399 0.1485 0.1086; neighbours 1 P at 1.49 Å, 1 Ni at 1.98 Å
O ×4 at 0.2668 0.8248 0.2544; neighbours 1 P at 1.54 Å, 1 Ti at 2.01 Å, 1 Mg at 2.16 Å
O ×4 at 0.4406 0.4390 0.3267; neighbours 1 P at 1.50 Å, 1 Ni at 1.84 Å
O ×4 at 0.3366 0.0827 0.4356; neighbours 1 P at 1.55 Å, 1 Ni at 1.87 Å, 1 Mg at 2.11 Å
O ×4 at 0.5934 0.3564 0.9137; neighbours 1 P at 1.55 Å, 1 Ti at 2.03 Å, 1 Mg at 2.15 Å
O ×4 at 0.4044 0.3533 0.5953; neighbours 1 P at 1.51 Å, 1 Mg at 2.03 Å, 1 Ni at 2.09 Å
O ×4 at 0.4692 0.1477 0.9943; neighbours 1 P at 1.53 Å, 1 Ti at 1.85 Å
O ×4 at 0.2384 0.3197 0.2410; neighbours 1 P at 1.54 Å, 1 Ni at 1.92 Å, 1 Mg at 2.13 Å
O ×4 at 0.5541 0.4352 0.1832; neighbours 1 P at 1.55 Å, 1 Ti at 1.83 Å
O ×4 at 0.1670 0.5752 0.0560; neighbours 1 P at 1.54 Å, 1 Ti at 2.05 Å, 1 Mg at 2.12 Å
O ×4 at 0.6565 0.1601 0.3793; neighbours 1 P at 1.53 Å, 1 Ti at 1.86 Å
Volume 207.9 Å³ per formula unit, formation energy -4353 kJ/mol

MgNi2PrO6
Space group Pc (No. 7), 20 atoms in the conventional cell
Cell: a = 5.083 Å, b = 5.342 Å, c = 8.932 Å, β = 124.63 °
Pr ×2 at 0.0179 0.3145 0.0000; neighbours 10 O at 2.21–3.31 Å
Mg ×2 at 0.4717 0.8182 0.9946; neighbours 6 O at 2.07–2.37 Å
Ni ×2 at 0.2474 0.7534 0.2483; neighbours 6 O at 1.96–2.02 Å
Ni ×2 at 0.7508 0.7517 0.7508; neighbours 6 O at 1.86–1.92 Å
O ×2 at 0.6105 0.8057 0.5084; neighbours 2 Ni at 1.88–2.00 Å, 1 Mg at 2.11 Å, 2 Pr at 2.21–3.04 Å
O ×2 at 0.3997 0.0537 0.1938; neighbours 2 Ni at 1.87–1.96 Å, 1 Pr at 2.21 Å, 1 Mg at 2.37 Å
O ×2 at 0.0104 0.0337 0.8162; neighbours 2 Ni at 1.86–1.99 Å, 1 Pr at 2.21 Å, 1 Mg at 2.26 Å
O ×2 at 0.1162 0.5671 0.8076; neighbours 2 Ni at 1.90–2.01 Å, 1 Mg at 2.10 Å, 2 Pr at 2.45–2.58 Å
O ×2 at 0.5148 0.5558 0.1886; neighbours 2 Ni at 1.92–2.02 Å, 1 Mg at 2.14 Å, 2 Pr at 2.46–2.58 Å
O ×2 at 0.8609 0.2881 0.4917; neighbours 2 Ni at 1.90–2.01 Å, 1 Mg at 2.07 Å, 2 Pr at 2.25–3.31 Å
Volume 99.8 Å³ per formula unit, formation energy -1970 kJ/mol

MgNi2Pr2O6
Space group P1 (No. 1), 11 atoms in the conventional cell
Cell: a = 5.698 Å, b = 5.705 Å, c = 6.109 Å, α = 62.31 °, β = 62.65 °, γ = 60.07 °
Pr ×1 at 0.3137 0.3121 0.0630; neighbours 6 O at 2.34–2.43 Å
Pr ×1 at 0.7160 0.7170 0.8510; neighbours 6 O at 2.30–2.47 Å
Mg ×1 at 0.0855 0.0862 0.7415; neighbours 3 O at 1.91 Å
Ni ×1 at 0.5120 0.5124 0.4641; neighbours 6 O at 2.10–2.17 Å
Ni ×1 at 0.9144 0.9129 0.2630; neighbours 3 O at 1.87 Å
O ×1 at 0.2850 0.6498 0.1995; neighbours 2 Ni at 1.87–2.15 Å, 2 Pr at 2.34–2.47 Å
O ×1 at 0.6500 0.8665 0.2016; neighbours 2 Ni at 1.87–2.16 Å, 2 Pr at 2.34–2.47 Å
O ×1 at 0.8679 0.2839 0.2024; neighbours 2 Ni at 1.87–2.17 Å, 2 Pr at 2.34–2.47 Å
O ×1 at 0.7314 0.3916 0.7189; neighbours 1 Mg at 1.91 Å, 1 Ni at 2.10 Å, 2 Pr at 2.30–2.43 Å
O ×1 at 0.1580 0.7331 0.7160; neighbours 1 Mg at 1.91 Å, 1 Ni at 2.11 Å, 2 Pr at 2.30–2.43 Å
O ×1 at 0.3912 0.1595 0.7164; neighbours 1 Mg at 1.91 Å, 1 Ni at 2.10 Å, 2 Pr at 2.30–2.43 Å
Volume 145.5 Å³ per formula unit, formation energy -2568 kJ/mol

MgNi2Pr2O6
Space group P-1 (No. 2), 11 atoms in the conventional cell
Cell: a = 5.038 Å, b = 5.287 Å, c = 5.735 Å, α = 113.85 °, β = 106.85 °, γ = 93.44 °
Pr ×2 at 0.7995 0.2792 0.1004; neighbours 8 O at 2.24–3.07 Å
Mg ×1 at 0.5000 0.0000 0.5000; neighbours 6 O at 1.96–2.14 Å
Ni ×1 at 0.5000 0.5000 0.5000; neighbours 4 O at 1.91 Å
Ni ×1 at 0.0000 0.0000 0.5000; neighbours 6 O at 1.99–2.15 Å
O ×2 at 0.2032 0.6551 0.3429; neighbours 2 Ni at 1.92–2.15 Å, 1 Mg at 1.98 Å, 3 Pr at 2.38–3.07 Å
O ×2 at 0.7802 0.8402 0.6847; neighbours 2 Ni at 1.91–2.09 Å, 1 Mg at 1.96 Å, 2 Pr at 2.38–2.54 Å
O ×2 at 0.3437 0.1498 0.8321; neighbours 1 Ni at 1.99 Å, 1 Mg at 2.14 Å, 3 Pr at 2.24–3.04 Å
Volume 131.0 Å³ per formula unit, formation energy -2689 kJ/mol

Sr2MgNiRuO6
Space group R3m (No. 160), 33 atoms in the conventional cell
Cell: a = 5.748 Å, c = 15.289 Å
Sr ×3 at 0.3333 0.6667 0.3681; neighbours 9 O at 2.58–2.92 Å
Sr ×3 at 0.6667 0.3333 0.6034; neighbours 9 O at 2.53–2.94 Å
Mg ×3 at 0.3333 0.6667 0.5931; neighbours 3 O at 1.85 Å
Ni ×3 at 0.6667 0.3333 0.4190; neighbours 3 O at 1.80 Å
Ru ×3 at 0.0000 0.0000 0.4858; neighbours 6 O at 1.94–2.01 Å
O ×9 at 0.8458 0.6917 0.4013; neighbours 1 Ni at 1.80 Å, 1 Ru at 2.01 Å, 3 Sr at 2.53–2.92 Å
O ×9 at 0.1526 0.8474 0.5652; neighbours 1 Mg at 1.85 Å, 1 Ru at 1.94 Å, 3 Sr at 2.58–2.94 Å
Volume 145.8 Å³ per formula unit, formation energy -2100 kJ/mol